Li2WO4 polymorphs (calculated, machine-learned potential, ±1.1 kcal/mol)

1) I4_1/amd, 73.6 Å³ per formula unit, energy above the lowest 0.0 kcal/mol; a = 11.867 Å, c = 8.363 Å; origin choice 2
   Li (0.370, 0.500, 0.000): 6 O at 1.98–2.28 Å
   Li (0.868, 0.618, 0.125): 4 O at 1.94–1.98 Å
   W (0.000, 0.113, 0.222): 6 O at 1.76–2.23 Å
   O (0.000, 0.127, 0.012): 1 W at 1.76 Å, 2 Li at 1.94 Å
   O (0.108, 0.250, 0.264): 3 W at 2.10–2.23 Å, 2 Li at 2.28 Å
   O (0.616, 0.480, 0.245): 1 W at 1.79 Å, 3 Li at 1.98–2.07 Å

2) R-3, 93.7 Å³ per formula unit, energy above the lowest 2.7 kcal/mol; a = 14.286 Å, c = 9.541 Å
   Li (0.810, 0.024, 0.915): 4 O at 1.92–1.98 Å
   Li (0.456, 0.141, 0.747): 4 O at 1.93–1.98 Å
   W (0.862, 0.313, 0.083): 4 O at 1.77 Å
   O (0.242, 0.450, 0.763): 1 W at 1.78 Å, 2 Li at 1.97 Å
   O (0.452, 0.207, 0.928): 1 W at 1.78 Å, 2 Li at 1.94–1.98 Å
   O (0.777, 0.235, 0.583): 1 W at 1.78 Å, 2 Li at 1.92–1.94 Å
   O (0.005, 0.668, 0.919): 1 W at 1.77 Å, 2 Li at 1.93 Å

3) C2/c, 71.0 Å³ per formula unit, energy above the lowest 1.4 kcal/mol; a = 9.710 Å, b = 5.898 Å, c = 4.962 Å, β = 91.1 °
   Li (0.199, 0.649, 0.755): 5 O at 1.95–2.48 Å
   W (0.000, 0.173, 0.750): 6 O at 1.78–2.15 Å
   O (0.873, 0.641, 0.380): 1 W at 1.78 Å, 3 Li at 1.95–2.18 Å
   O (0.392, 0.400, 0.938): 2 W at 1.90–2.15 Å, 2 Li at 1.96–2.48 Å